## Relaxed crystal structures (calculated, machine-learned potential, ±0.7 kcal/mol per atom)

KGeSbO5
Space group Pna2_1 (No. 33), 64 atoms in the conventional cell
Cell: a = 13.182 Å, b = 6.571 Å, c = 10.752 Å
K ×4 at 0.3819 0.2727 0.6924
K ×4 at 0.8895 0.7989 0.4373
Ge ×4 at 0.5021 0.1825 0.2514
Ge ×4 at 0.1825 0.0110 0.5024
Sb ×4 at 0.2452 0.7567 0.7552
Sb ×4 at 0.3832 0.0075 0.0004
O ×4 at 0.7808 0.4547 0.1291
O ×4 at 0.2762 0.9715 0.8764
O ×4 at 0.7345 0.0401 0.1251
O ×4 at 0.2286 0.5505 0.8837
O ×4 at 0.6016 0.6570 0.7702
O ×4 at 0.1018 0.2137 0.5324
O ×4 at 0.3927 0.3039 0.9629
O ×4 at 0.4867 0.9978 0.8683
O ×4 at 0.9971 0.4587 0.1144
O ×4 at 0.3893 0.6674 0.7400
Volume 116.4 Å³ per formula unit, formation energy -361 kcal/mol

K4GeSe4O4
Space group P-1 (No. 2), 26 atoms in the conventional cell
Cell: a = 7.445 Å, b = 8.202 Å, c = 11.243 Å, α = 70.65 °, β = 78.19 °, γ = 70.75 °
K ×2 at 0.2567 0.4887 0.9599
K ×2 at 0.7953 0.9185 0.8029
K ×2 at 0.4362 0.1974 0.3739
K ×2 at 0.1707 0.6690 0.5625
Ge ×2 at 0.1737 0.1756 0.7502
Se ×2 at 0.1384 0.0520 0.6060
Se ×2 at 0.4539 0.2811 0.6974
Se ×2 at 0.8988 0.4264 0.7533
Se ×2 at 0.2486 0.9147 0.9437
O ×2 at 0.0732 0.8269 0.9447
O ×2 at 0.9714 0.5724 0.8084
O ×2 at 0.5940 0.1460 0.5978
O ×2 at 0.4538 0.7818 0.8843
Volume 304.0 Å³ per formula unit, formation energy -335 kcal/mol